# Crystal structures (calculated, from a machine-learned potential, ±0.05 eV per atom)

### Li2CoBO4
Space group Pna2_1 (No. 33), 32 atoms in the conventional cell
Cell: a = 10.091 Å, b = 5.974 Å, c = 4.709 Å
Li ×4 at 0.8424 0.5065 0.7574; neighbours 4 O at 1.88–1.95 Å
Li ×4 at 0.0734 0.7347 0.7547; neighbours 4 O at 1.92–2.04 Å
Co ×4 at 0.6632 0.5167 0.2596; neighbours 4 O at 1.84–1.87 Å
B ×4 at 0.4082 0.7385 0.2647; neighbours 4 O at 1.47–1.49 Å
O ×4 at 0.3425 0.5340 0.1522; neighbours 1 B at 1.49 Å, 1 Co at 1.87 Å, 2 Li at 1.95–2.04 Å
O ×4 at 0.8407 0.5534 0.1670; neighbours 1 B at 1.49 Å, 1 Co at 1.86 Å, 2 Li at 1.95–1.97 Å
O ×4 at 0.0487 0.7513 0.1703; neighbours 1 B at 1.49 Å, 1 Co at 1.85 Å, 2 Li at 1.94–1.97 Å
O ×4 at 0.4030 0.7321 0.5773; neighbours 1 B at 1.47 Å, 1 Co at 1.84 Å, 2 Li at 1.88–1.92 Å
Volume 71.0 Å³ per formula unit, formation energy -16.82 eV per formula unit

### PtIn
Space group C2/m (No. 12), 20 atoms in the conventional cell
Cell: a = 13.017 Å, b = 4.412 Å, c = 7.531 Å, β = 122.81 °
In ×2 at 0.5000 0.0000 0.5000; neighbours 6 Pt at 2.64–2.76 Å, 6 In at 3.16 Å
In ×4 at 0.3489 0.5000 0.1527; neighbours 6 Pt at 2.67–2.84 Å, 5 In at 3.16–3.30 Å
In ×4 at 0.1273 0.5000 0.2430; neighbours 8 Pt at 2.74–3.15 Å, 3 In at 3.16–3.35 Å
Pt ×2 at 0.0000 0.0000 0.0000; neighbours 6 In at 2.76 Å, 4 Pt at 2.84 Å
Pt ×4 at 0.7414 0.0000 0.7334; neighbours 7 In at 2.64–3.15 Å, 4 Pt at 2.84–2.93 Å
Pt ×4 at 0.3934 0.5000 0.5567; neighbours 7 In at 2.76–2.95 Å, 5 Pt at 2.84–3.32 Å
Volume 36.4 Å³ per formula unit, formation energy -1.08 eV per formula unit

### Nd2Te4O11
Space group C2/c (No. 15), 68 atoms in the conventional cell
Cell: a = 12.578 Å, b = 5.198 Å, c = 16.191 Å, β = 106.09 °
Nd ×8 at 0.1185 0.2552 0.5375; neighbours 8 O at 2.35–2.58 Å
Te ×8 at 0.1199 0.7277 0.7024; neighbours 4 O at 1.83–2.42 Å
Te ×8 at 0.1297 0.2789 0.8716; neighbours 3 O at 1.87–1.88 Å
O ×4 at 0.0000 0.8565 0.7500; neighbours 2 Te at 1.99 Å
O ×8 at 0.3517 0.5547 0.8279; neighbours 1 Te at 1.83 Å, 1 Nd at 2.35 Å
O ×8 at 0.9745 0.5931 0.8997; neighbours 1 Te at 1.88 Å, 2 Nd at 2.48–2.58 Å
O ×8 at 0.0716 0.1186 0.9526; neighbours 1 Te at 1.87 Å, 2 Nd at 2.36–2.54 Å
O ×8 at 0.7502 0.4343 0.3705; neighbours 2 Te at 1.88–2.42 Å, 1 Nd at 2.49 Å
O ×8 at 0.2074 0.4610 0.4432; neighbours 1 Te at 1.87 Å, 2 Nd at 2.38–2.40 Å
Volume 254.3 Å³ per formula unit, formation energy -34.69 eV per formula unit

### Li8BiS6
Space group P6_3cm (No. 185), 30 atoms in the conventional cell
Cell: a = 7.012 Å, c = 13.264 Å
Li ×6 at 0.6701 0.6701 0.2658; neighbours 4 S at 2.45–2.55 Å
Li ×6 at 0.6162 0.6162 0.6336; neighbours 4 S at 2.42–2.78 Å
Li ×4 at 0.6667 0.3333 0.8959; neighbours 4 S at 2.38–2.42 Å
Bi ×2 at 0.0000 0.0000 0.4898; neighbours 4 S at 2.55–2.60 Å
S ×6 at 0.6439 0.6439 0.4513; neighbours 4 Li at 2.38–2.47 Å, 1 Bi at 2.55 Å
S ×4 at 0.6667 0.3333 0.7131; neighbours 7 Li at 2.42–2.45 Å
S ×2 at 0.0000 0.0000 0.6857; neighbours 6 Li at 2.55–2.78 Å, 1 Bi at 2.60 Å
Volume 282.4 Å³ per formula unit, formation energy -17.56 eV per formula unit
Same arrangement of atoms: Li8ZrO6, Li8SbS6, Li8HfO6, Li8BiO6

### NaVN2F6
Space group Fm-3m (No. 225), 40 atoms in the conventional cell
Cell: a = 8.253 Å
Na ×4 at 0.0000 0.5000 0.5000; neighbours 6 F at 2.35 Å
V ×4 at 0.5000 0.5000 0.5000; neighbours 6 F at 1.77 Å
N ×8 at 0.2500 0.7500 0.2500
F ×24 at 0.0000 0.2851 0.0000; neighbours 1 V at 1.77 Å, 1 Na at 2.35 Å
Volume 140.5 Å³ per formula unit, formation energy -12.35 eV per formula unit

### NaBaGdWO6
Space group Pnnn (No. 48), 40 atoms in the conventional cell, origin choice 2
Cell: a = 8.247 Å, b = 8.278 Å, c = 8.291 Å
Ba ×2 at 0.7500 0.7500 0.7500; neighbours 12 O at 2.80–3.06 Å
Ba ×2 at 0.2500 0.7500 0.2500; neighbours 12 O at 2.68–3.29 Å
Na ×2 at 0.7500 0.2500 0.2500; neighbours 4 O at 2.56 Å
Na ×2 at 0.2500 0.2500 0.7500; neighbours 8 O at 2.59–3.00 Å
Gd ×4 at 0.5000 0.5000 0.5000; neighbours 6 O at 2.25–2.28 Å
W ×4 at 0.0000 0.0000 0.0000; neighbours 6 O at 1.92 Å
O ×8 at 0.7720 0.9563 0.0166; neighbours 1 W at 1.92 Å, 1 Gd at 2.28 Å, 1 Na at 2.59 Å, 2 Ba at 2.80–3.29 Å
O ×8 at 0.0414 0.7719 0.9772; neighbours 1 W at 1.93 Å, 1 Gd at 2.28 Å, 1 Na at 2.56 Å, 2 Ba at 2.85–3.06 Å
O ×8 at 0.9736 0.0162 0.7701; neighbours 1 W at 1.92 Å, 1 Gd at 2.25 Å, 2 Ba at 2.68–2.88 Å, 1 Na at 3.00 Å
Volume 141.5 Å³ per formula unit, formation energy -29.04 eV per formula unit

### Ti5Al11
Space group P4mm (No. 99), 16 atoms in the conventional cell
Cell: a = 3.914 Å, c = 16.438 Å
Ti ×1 at 0.0000 0.0000 0.3765; neighbours 12 Al at 2.77–2.86 Å, 6 Ti at 3.91–3.99 Å
Ti ×1 at 0.5000 0.5000 0.8796; neighbours 12 Al at 2.77–2.90 Å, 5 Ti at 3.91–3.95 Å
Ti ×1 at 0.5000 0.5000 0.1199; neighbours 8 Al at 2.75–2.90 Å, 9 Ti at 2.78–3.95 Å
Ti ×1 at 0.0000 0.0000 0.6165; neighbours 12 Al at 2.76–2.93 Å, 5 Ti at 3.91–3.94 Å
Ti ×1 at 0.0000 0.0000 0.1336; neighbours 8 Al at 2.74–2.91 Å, 9 Ti at 2.78–3.99 Å
Al ×2 at 0.0000 0.5000 0.0025; neighbours 6 Ti at 2.75–2.91 Å, 6 Al at 2.77–2.85 Å
Al ×2 at 0.5000 0.0000 0.4981; neighbours 4 Ti at 2.76–2.80 Å, 8 Al at 2.77–2.85 Å
Al ×2 at 0.5000 0.0000 0.2500; neighbours 6 Ti at 2.74–2.90 Å, 6 Al at 2.77–2.83 Å
Al ×2 at 0.0000 0.5000 0.7492; neighbours 8 Al at 2.77–2.86 Å, 4 Ti at 2.90–2.93 Å
Al ×1 at 0.5000 0.5000 0.6240; neighbours 4 Ti at 2.77 Å, 8 Al at 2.84 Å
Al ×1 at 0.5000 0.5000 0.3742; neighbours 4 Ti at 2.77 Å, 8 Al at 2.82 Å
Al ×1 at 0.0000 0.0000 0.8762; neighbours 4 Ti at 2.77 Å, 8 Al at 2.85 Å
Volume 251.8 Å³ per formula unit, formation energy -6.58 eV per formula unit

### LiFe2B2O6
Space group Pc (No. 7), 44 atoms in the conventional cell
Cell: a = 5.187 Å, b = 8.881 Å, c = 10.912 Å, β = 116.68 °
Li ×2 at 0.4464 0.7573 0.1014; neighbours 4 O at 1.94–2.07 Å
Li ×2 at 0.0133 0.2639 0.8600; neighbours 4 O at 1.93–2.16 Å
Fe ×2 at 0.9578 0.9111 0.1187; neighbours 5 O at 1.94–2.15 Å
Fe ×2 at 0.5337 0.9245 0.3733; neighbours 5 O at 1.89–2.04 Å
Fe ×2 at 0.0326 0.3923 0.3614; neighbours 5 O at 1.93–2.23 Å
Fe ×2 at 0.4597 0.5859 0.6229; neighbours 5 O at 1.85–2.12 Å
B ×2 at 0.4539 0.9127 0.6199; neighbours 3 O at 1.35–1.39 Å
B ×2 at 0.0576 0.0740 0.3792; neighbours 3 O at 1.35–1.39 Å
B ×2 at 0.5285 0.4132 0.8647; neighbours 3 O at 1.37–1.39 Å
B ×2 at 0.9527 0.4225 0.6222; neighbours 3 O at 1.36–1.39 Å
O ×2 at 0.3203 0.7801 0.6126; neighbours 1 B at 1.35 Å, 1 Fe at 1.85 Å
O ×2 at 0.8252 0.9274 0.9081; neighbours 1 B at 1.38 Å, 2 Fe at 1.91–2.09 Å
O ×2 at 0.2202 0.8015 0.8998; neighbours 1 B at 1.35 Å, 1 Fe at 1.93 Å, 1 Li at 2.01 Å
O ×2 at 0.1303 0.9390 0.3374; neighbours 1 B at 1.39 Å, 1 Li at 1.95 Å, 2 Fe at 1.95–2.15 Å
O ×2 at 0.3771 0.0430 0.6670; neighbours 1 B at 1.39 Å, 1 Li at 2.00 Å, 2 Fe at 2.04 Å
O ×2 at 0.6589 0.9278 0.5731; neighbours 1 B at 1.38 Å, 2 Fe at 1.98–2.00 Å
O ×2 at 0.6353 0.2753 0.8538; neighbours 1 B at 1.37 Å, 1 Fe at 1.89 Å, 1 Li at 1.93 Å
O ×2 at 0.8504 0.4424 0.1456; neighbours 1 B at 1.38 Å, 2 Fe at 1.94–2.15 Å
O ×2 at 0.1779 0.4222 0.5855; neighbours 1 B at 1.39 Å, 2 Fe at 1.97–2.23 Å, 1 Li at 2.07 Å
O ×2 at 0.8399 0.2907 0.6406; neighbours 1 B at 1.36 Å, 2 Li at 1.94–2.16 Å, 1 Fe at 1.94 Å
O ×2 at 0.3148 0.4252 0.9082; neighbours 1 B at 1.39 Å, 1 Li at 2.01 Å, 2 Fe at 2.09–2.12 Å
O ×2 at 0.6278 0.5396 0.8254; neighbours 1 B at 1.38 Å, 2 Fe at 2.02–2.05 Å
Volume 112.3 Å³ per formula unit, formation energy -24.01 eV per formula unit